## CoX3GaS7 in P6_3 (No. 173): X = La, Nd, Sm, Tb and Dy (calculated, ±0.03 eV per atom)

compound,a (Å),c (Å),volume per formula unit (Å³),X–S distance (Å),formation energy (eV per formula unit)
CoLa3GaS7,10.146,5.977,266.4,2.86,-22.11
CoNd3GaS7,9.828,6.021,251.8,2.81,-21.48
CoSm3GaS7,9.732,6.035,247.5,2.78,-21.18
CoTb3GaS7,9.564,6.054,239.8,2.74,-21.14
CoDy3GaS7,9.562,6.045,239.3,2.73,-21.26

---

## Crystal structures of Mg14CoGa (±2 kcal/mol)

a) Amm2, 334.8 Å³ per formula unit, energy above the lowest 0.0 kcal/mol; a = 9.958 Å, b = 6.269 Å, c = 10.727 Å
   Mg: 8 to 12 Mg at 2.98–3.28 Å, 0 to 2 Co at 2.87–3.30 Å, 0 to 2 Ga at 2.89–3.24 Å
   Ga: 10 Mg at 2.89–3.24 Å, 2 Co at 3.13 Å
   Co: 10 Mg at 2.87–3.30 Å, 2 Ga at 3.13 Å

b) P-6m2, 332.5 Å³ per formula unit, energy above the lowest 0.0 kcal/mol; a = 6.221 Å, c = 9.923 Å
   Mg: 10 to 12 Mg at 3.00–3.22 Å, 0 to 2 Co at 2.96–3.11 Å, 0 to 2 Ga at 3.09–3.11 Å
   Ga: 12 Mg at 3.09–3.11 Å
   Co: 12 Mg at 2.96–3.11 Å

---

## Crystal structures of Co3Ga (±7 meV/atom)

1) Fm-3m, 45.8 Å³ per formula unit, relative energy 0 meV/atom; a = 5.681 Å
   Ga (0.000, 0.500, 0.500): 14 Co at 2.46–2.84 Å
   Co (0.250, 0.750, 0.250): 10 Co at 2.46–2.84 Å, 4 Ga at 2.46 Å
   Co (0.000, 0.000, 0.500): 8 Co at 2.46 Å, 6 Ga at 2.84 Å

2) P6_3/mmc, 45.8 Å³ per formula unit, relative energy 23 meV/atom; a = 5.068 Å, c = 4.115 Å
   Ga (0.667, 0.333, 0.250): 12 Co at 2.53 Å
   Co (0.330, 0.165, 0.750): 8 Co at 2.51–2.56 Å, 4 Ga at 2.53 Å